Relaxed crystal structures (calculated, ±3 kJ/mol per atom)

NaPrZrSnO6
Space group P1 (No. 1), 10 atoms in the conventional cell
Cell: a = 5.639 Å, b = 5.641 Å, c = 5.656 Å, α = 60.10 °, β = 60.25 °, γ = 60.65 °
Na ×1 at 0.7484 0.7528 0.7631; neighbours 7 O at 2.38–2.95 Å
Pr ×1 at 0.2458 0.2582 0.2286; neighbours 12 O at 2.31–3.35 Å
Zr ×1 at 0.5028 0.5042 0.4954; neighbours 6 O at 2.04–2.13 Å
Sn ×1 at 0.9989 0.9997 0.9985; neighbours 6 O at 2.04–2.07 Å
O ×1 at 0.7649 0.7382 0.3417; neighbours 1 Zr at 2.04 Å, 1 Sn at 2.05 Å, 1 Na at 2.38 Å, 2 Pr at 2.81–3.03 Å
O ×1 at 0.2464 0.2472 0.6423; neighbours 1 Sn at 2.07 Å, 1 Zr at 2.13 Å, 2 Pr at 2.31–3.35 Å, 2 Na at 2.92–2.95 Å
O ×1 at 0.6825 0.1996 0.8209; neighbours 1 Sn at 2.04 Å, 1 Zr at 2.09 Å, 2 Pr at 2.41–3.28 Å, 1 Na at 2.53 Å
O ×1 at 0.2992 0.8156 0.1964; neighbours 1 Sn at 2.05 Å, 1 Zr at 2.06 Å, 2 Pr at 2.45–3.21 Å, 1 Na at 2.52 Å
O ×1 at 0.1989 0.6911 0.8116; neighbours 1 Sn at 2.04 Å, 1 Zr at 2.08 Å, 2 Pr at 2.42–3.26 Å, 1 Na at 2.53 Å
O ×1 at 0.8124 0.2934 0.2016; neighbours 1 Sn at 2.04 Å, 1 Zr at 2.07 Å, 2 Pr at 2.43–3.22 Å, 1 Na at 2.56 Å
Volume 128.2 Å³ per formula unit, formation energy -2862 kJ/mol

NaSrPrWO6
Space group Pnnn (No. 48), 40 atoms in the conventional cell, origin choice 2
Cell: a = 8.152 Å, b = 8.253 Å, c = 8.276 Å
Na ×2 at 0.7500 0.7500 0.7500; neighbours 4 O at 2.47 Å
Na ×2 at 0.2500 0.7500 0.2500; neighbours 4 O at 2.35 Å
Sr ×2 at 0.7500 0.2500 0.2500; neighbours 12 O at 2.66–3.18 Å
Sr ×2 at 0.2500 0.2500 0.7500; neighbours 8 O at 2.57–2.72 Å
Pr ×4 at 0.0000 0.0000 0.0000; neighbours 6 O at 2.30–2.35 Å
W ×4 at 0.5000 0.5000 0.5000; neighbours 6 O at 1.91–1.94 Å
O ×8 at 0.5606 0.7243 0.5192; neighbours 1 W at 1.92 Å, 1 Pr at 2.33 Å, 1 Na at 2.47 Å, 2 Sr at 2.72–3.18 Å
O ×8 at 0.7220 0.4363 0.5372; neighbours 1 W at 1.91 Å, 1 Pr at 2.35 Å, 1 Na at 2.35 Å, 1 Sr at 2.84 Å
O ×8 at 0.4450 0.4930 0.7276; neighbours 1 W at 1.94 Å, 1 Pr at 2.30 Å, 2 Sr at 2.57–2.66 Å
Volume 139.2 Å³ per formula unit, formation energy -2762 kJ/mol

NaSrPrWO6
Space group F-43m (No. 216), 40 atoms in the conventional cell
Cell: a = 8.393 Å
Na ×4 at 0.2500 0.7500 0.2500; neighbours 12 O at 2.97 Å
Sr ×4 at 0.7500 0.7500 0.2500; neighbours 12 O at 2.97 Å
Pr ×4 at 0.5000 0.5000 0.5000; neighbours 6 O at 2.29 Å
W ×4 at 0.0000 0.0000 0.0000; neighbours 6 O at 1.91 Å
O ×24 at 0.7724 0.5000 0.5000; neighbours 1 W at 1.91 Å, 1 Pr at 2.29 Å, 2 Na at 2.97 Å, 2 Sr at 2.97 Å
Volume 147.8 Å³ per formula unit, formation energy -2684 kJ/mol